## Crystal structures of Sc2ZnTl (calculated, ±0.6 kcal/mol)

A) P4/mmm, 82.3 Å³ per formula unit, energy above the lowest 0.1 kcal/mol
   Sc: 4 Tl at 2.99 Å, 4 Zn at 2.99 Å, 6 Sc at 3.37–3.62 Å
   Tl: 8 Sc at 2.99 Å, 2 Tl at 3.62 Å
   Zn: 8 Sc at 2.99 Å

B) Fm-3m, 82.3 Å³ per formula unit, energy above the lowest 0.0 kcal/mol
   Sc: 4 Tl at 2.99 Å, 4 Zn at 2.99 Å, 6 Sc at 3.45 Å
   Tl: 8 Sc at 2.99 Å
   Zn: 8 Sc at 2.99 Å

## Crystal structures of Sc3Al

1) Pm-3m, 86.4 Å³ per formula unit, energy above the lowest 2.6 kcal/mol; a = 4.421 Å
   Sc (0.500, 0.000, 0.500): 8 Sc at 3.13 Å, 4 Al at 3.13 Å
   Al (0.000, 0.000, 0.000): 12 Sc at 3.13 Å
2) P6_3/mmc, 86.8 Å³ per formula unit, energy above the lowest 0.0 kcal/mol; a = 6.315 Å, c = 5.026 Å
   Sc (0.829, 0.171, 0.750): 4 Al at 3.08–3.16 Å, 8 Sc at 3.08–3.23 Å
   Al (0.667, 0.333, 0.250): 12 Sc at 3.08–3.16 Å

## Crystal structures of Sc3Hg (±7 meV/atom)

A) Pm-3m, 87.3 Å³ per formula unit, energy above the lowest 12 meV/atom
   Sc: 8 Sc at 3.14 Å, 4 Hg at 3.14 Å
   Hg: 12 Sc at 3.14 Å

B) P6_3/mmc, 87.7 Å³ per formula unit, energy above the lowest 0 meV/atom
   Sc: 8 Sc at 3.09–3.21 Å, 4 Hg at 3.11–3.15 Å
   Hg: 12 Sc at 3.11–3.15 Å